# Relaxed crystal structures (calculated, ±3 kJ/mol per atom)

Li9Co2O8
Space group P2/m (No. 10), 38 atoms in the conventional cell
Cell: a = 6.630 Å, b = 7.104 Å, c = 7.594 Å, β = 90.23 °
Li ×2 at 0.5000 0.3120 0.0000; neighbours 4 O at 1.94–2.06 Å
Li ×2 at 0.1815 0.5000 0.9699; neighbours 4 O at 1.90–2.06 Å
Li ×4 at 0.0538 0.2212 0.1595; neighbours 4 O at 1.91–2.09 Å
Li ×2 at 0.7850 0.5000 0.3433; neighbours 4 O at 1.95–2.13 Å
Li ×4 at 0.5321 0.2595 0.3455; neighbours 4 O at 1.87–2.04 Å
Li ×2 at 0.7020 0.0000 0.5582; neighbours 5 O at 1.93–2.33 Å
Li ×2 at 0.0000 0.8141 0.5000; neighbours 4 O at 1.93–2.01 Å
Co ×2 at 0.7542 0.0000 0.1630; neighbours 4 O at 1.78–1.86 Å
Co ×2 at 0.2597 0.5000 0.3299; neighbours 4 O at 1.82–1.87 Å
O ×4 at 0.7705 0.2142 0.0390; neighbours 1 Co at 1.79 Å, 4 Li at 1.91–2.09 Å
O ×2 at 0.5399 0.0000 0.3025; neighbours 1 Co at 1.78 Å, 4 Li at 1.87–2.22 Å
O ×2 at 0.5036 0.5000 0.2071; neighbours 1 Co at 1.87 Å, 5 Li at 2.01–2.13 Å
O ×2 at 0.9852 0.0000 0.3017; neighbours 1 Co at 1.86 Å, 5 Li at 1.96–2.33 Å
O ×2 at 0.0286 0.5000 0.2002; neighbours 1 Co at 1.82 Å, 5 Li at 1.90–2.02 Å
O ×4 at 0.2657 0.2920 0.4762; neighbours 1 Co at 1.85 Å, 5 Li at 1.92–2.10 Å
Volume 178.8 Å³ per formula unit, formation energy -3304 kJ/mol

KMg6BO7
Space group Cm (No. 8), 30 atoms in the conventional cell
Cell: a = 7.239 Å, b = 7.431 Å, c = 6.947 Å, β = 90.29 °
K ×2 at 0.5452 0.5000 0.0031; neighbours 6 O at 2.40–2.68 Å
Mg ×2 at 0.9520 0.5000 0.9994; neighbours 3 O at 1.97 Å
Mg ×2 at 0.9296 0.5000 0.4949; neighbours 3 O at 1.95–2.03 Å
Mg ×4 at 0.2604 0.3073 0.2642; neighbours 3 O at 1.96–2.02 Å
Mg ×4 at 0.2568 0.3116 0.7368; neighbours 4 O at 1.97–2.03 Å
B ×2 at 0.5632 0.5000 0.5027; neighbours 4 O at 1.43–1.58 Å
O ×2 at 0.4448 0.5000 0.3340; neighbours 1 B at 1.45 Å, 2 Mg at 2.02 Å, 1 K at 2.41 Å
O ×2 at 0.4495 0.5000 0.6713; neighbours 1 B at 1.43 Å, 2 Mg at 2.03 Å, 1 K at 2.40 Å
O ×2 at 0.0615 0.5000 0.7396; neighbours 4 Mg at 1.95–1.99 Å
O ×4 at 0.8051 0.7263 0.0001; neighbours 3 Mg at 1.96–1.99 Å, 2 K at 2.52–2.68 Å
O ×4 at 0.7041 0.6621 0.5013; neighbours 1 B at 1.58 Å, 3 Mg at 2.01–2.03 Å
Volume 186.8 Å³ per formula unit, formation energy -3572 kJ/mol

Al2O3
Space group P1 (No. 1), 40 atoms in the conventional cell
Cell: a = 5.555 Å, b = 5.555 Å, c = 14.079 Å, α = 82.41 °, β = 79.46 °, γ = 60.42 °
Al ×1 at 0.3438 0.8880 0.8449; neighbours 6 O at 1.85–2.06 Å
Al ×1 at 0.9709 0.5248 0.9938; neighbours 6 O at 1.87–2.02 Å
Al ×1 at 0.4004 0.3495 0.8410; neighbours 6 O at 1.81–1.95 Å
Al ×1 at 0.5244 0.4354 0.4641; neighbours 4 O at 1.74–1.79 Å
Al ×1 at 0.5930 0.0918 0.6502; neighbours 4 O at 1.70–1.84 Å
Al ×1 at 0.1500 0.1005 0.5332; neighbours 4 O at 1.72–1.85 Å
Al ×1 at 0.9272 0.3849 0.7249; neighbours 4 O at 1.73–1.83 Å
Al ×1 at 0.2649 0.7144 0.6795; neighbours 6 O at 1.79–2.06 Å
Al ×1 at 0.9269 0.9966 0.1302; neighbours 4 O at 1.79–1.81 Å
Al ×1 at 0.1431 0.8683 0.3302; neighbours 5 O at 1.80–2.01 Å
Al ×1 at 0.5925 0.6388 0.1788; neighbours 6 O at 1.73–2.04 Å
Al ×1 at 0.8525 0.7250 0.5096; neighbours 6 O at 1.81–2.07 Å
Al ×1 at 0.5893 0.9450 0.3477; neighbours 5 O at 1.84–1.89 Å
Al ×1 at 0.2087 0.3519 0.2139; neighbours 4 O at 1.67–1.85 Å
Al ×1 at 0.4778 0.5063 0.0066; neighbours 6 O at 1.80–1.98 Å
Al ×1 at 0.4777 0.0217 0.0080; neighbours 6 O at 1.80–1.94 Å
O ×1 at 0.6426 0.7042 0.9372; neighbours 4 Al at 1.84–2.06 Å
O ×1 at 0.1185 0.5230 0.7572; neighbours 3 Al at 1.73–1.91 Å
O ×1 at 0.1935 0.1955 0.9258; neighbours 4 Al at 1.89–1.92 Å
O ×1 at 0.2014 0.6661 0.9231; neighbours 4 Al at 1.89–1.95 Å
O ×1 at 0.5573 0.0400 0.7727; neighbours 3 Al at 1.70–1.86 Å
O ×1 at 0.4686 0.4228 0.5937; neighbours 3 Al at 1.75–1.89 Å
O ×1 at 0.5564 0.5557 0.7630; neighbours 4 Al at 1.80–2.01 Å
O ×1 at 0.6968 0.0821 0.4360; neighbours 3 Al at 1.77–1.96 Å
O ×1 at 0.9617 0.9141 0.5956; neighbours 4 Al at 1.84–2.04 Å
O ×1 at 0.6352 0.2108 0.9332; neighbours 3 Al at 1.80–1.83 Å
O ×1 at 0.1029 0.0263 0.7528; neighbours 3 Al at 1.76–1.86 Å
O ×1 at 0.9656 0.4143 0.5925; neighbours 3 Al at 1.76–1.84 Å
O ×1 at 0.1845 0.6242 0.4333; neighbours 3 Al at 1.75–1.81 Å
O ×1 at 0.8652 0.9749 0.2593; neighbours 3 Al at 1.79–1.85 Å
O ×1 at 0.2170 0.0788 0.4094; neighbours 3 Al at 1.72–1.94 Å
O ×1 at 0.2951 0.8311 0.0884; neighbours 4 Al at 1.79–2.04 Å
O ×1 at 0.3589 0.5273 0.2528; neighbours 3 Al at 1.75–2.01 Å
O ×1 at 0.4649 0.9105 0.5933; neighbours 4 Al at 1.81–2.07 Å
O ×1 at 0.6946 0.6323 0.4287; neighbours 3 Al at 1.74–1.84 Å
O ×1 at 0.3909 0.9765 0.2472; neighbours 4 Al at 1.85–1.93 Å
O ×1 at 0.7661 0.3557 0.0853; neighbours 4 Al at 1.81–2.01 Å
O ×1 at 0.7709 0.8253 0.0837; neighbours 4 Al at 1.81–2.00 Å
O ×1 at 0.8641 0.4883 0.2474; neighbours 2 Al at 1.67–1.73 Å
O ×1 at 0.2691 0.3464 0.0819; neighbours 4 Al at 1.83–2.02 Å
Volume 46.4 Å³ per formula unit, formation energy -1608 kJ/mol

Tl2Be3Cd2F12
Space group P2_13 (No. 198), 76 atoms in the conventional cell
Cell: a = 10.357 Å
Be ×12 at 0.5106 0.7235 0.8740; neighbours 4 F at 1.54 Å
Tl ×4 at 0.5474 0.5474 0.5474; neighbours 6 F at 2.86–2.99 Å
Tl ×4 at 0.3115 0.3115 0.3115; neighbours 3 F at 2.90 Å
Cd ×4 at 0.8275 0.8275 0.8275; neighbours 6 F at 2.20 Å
Cd ×4 at 0.0868 0.0868 0.0868; neighbours 6 F at 2.21 Å
F ×12 at 0.5055 0.5853 0.8175; neighbours 1 Be at 1.55 Å, 1 Cd at 2.21 Å, 1 Tl at 2.86 Å
F ×12 at 0.7660 0.0099 0.9186; neighbours 1 Be at 1.54 Å, 1 Cd at 2.21 Å
F ×12 at 0.5381 0.3213 0.7266; neighbours 1 Be at 1.54 Å, 1 Cd at 2.21 Å, 1 Tl at 2.99 Å
F ×12 at 0.6490 0.7558 0.9170; neighbours 1 Be at 1.54 Å, 1 Cd at 2.20 Å, 1 Tl at 2.90 Å
Volume 277.7 Å³ per formula unit, formation energy -5212 kJ/mol
Same arrangement of atoms: Tl2Cd2S3O12

Li7CoMn4O12
Space group P-1 (No. 2), 24 atoms in the conventional cell
Cell: a = 5.715 Å, b = 5.805 Å, c = 7.440 Å, α = 69.51 °, β = 79.41 °, γ = 60.59 °
Li ×1 at 0.0000 0.0000 0.0000; neighbours 6 O at 2.01–2.12 Å
Li ×1 at 0.5000 0.5000 0.0000; neighbours 6 O at 2.11–2.27 Å
Li ×1 at 0.5000 0.0000 0.0000; neighbours 6 O at 2.02–2.09 Å
Li ×2 at 0.8332 0.1814 0.3233; neighbours 6 O at 1.98–2.32 Å
Li ×2 at 0.6661 0.3227 0.6739; neighbours 6 O at 2.06–2.18 Å
Mn ×2 at 0.6687 0.8281 0.6728; neighbours 6 O at 1.85–2.17 Å
Mn ×2 at 0.8284 0.6724 0.3262; neighbours 6 O at 1.85–1.99 Å
Co ×1 at 0.0000 0.5000 0.0000; neighbours 6 O at 1.93–1.95 Å
O ×2 at 0.9952 0.7199 0.5097; neighbours 3 Mn at 1.96–1.99 Å, 3 Li at 2.08–2.32 Å
O ×2 at 0.1376 0.6012 0.1617; neighbours 2 Mn at 1.91–2.14 Å, 1 Co at 1.93 Å, 3 Li at 2.01–2.11 Å
O ×2 at 0.6697 0.0533 0.1916; neighbours 2 Mn at 1.88–1.92 Å, 4 Li at 1.98–2.27 Å
O ×2 at 0.8353 0.8824 0.8346; neighbours 1 Mn at 1.85 Å, 1 Co at 1.95 Å, 4 Li at 1.98–2.18 Å
O ×2 at 0.3108 0.4158 0.8313; neighbours 1 Mn at 1.85 Å, 1 Co at 1.93 Å, 4 Li at 2.01–2.11 Å
O ×2 at 0.4710 0.2610 0.5013; neighbours 3 Mn at 1.90–2.17 Å, 3 Li at 2.06–2.17 Å
Volume 201.4 Å³ per formula unit, formation energy -4861 kJ/mol

Fe5O3F7
Space group Pc (No. 7), 30 atoms in the conventional cell
Cell: a = 4.657 Å, b = 4.666 Å, c = 16.123 Å, β = 105.90 °
Fe ×2 at 0.0030 0.7498 0.9987; neighbours 2 O at 1.96–1.99 Å, 4 F at 2.05–2.23 Å
Fe ×2 at 0.1607 0.7779 0.1922; neighbours 2 O at 1.86–1.89 Å, 4 F at 1.99–2.10 Å
Fe ×2 at 0.3770 0.7774 0.4005; neighbours 1 O at 1.93 Å, 5 F at 2.05–2.12 Å
Fe ×2 at 0.6491 0.7170 0.6075; neighbours 2 O at 1.85–1.90 Å, 4 F at 1.99–2.08 Å
Fe ×2 at 0.8233 0.7678 0.8027; neighbours 2 O at 1.83–1.90 Å, 4 F at 2.00–2.19 Å
O ×2 at 0.8983 0.9240 0.7017; neighbours 3 Fe at 1.89–1.90 Å
O ×2 at 0.0825 0.9302 0.8975; neighbours 3 Fe at 1.83–1.96 Å
O ×2 at 0.9131 0.4258 0.6013; neighbours 3 Fe at 1.85–1.99 Å
F ×2 at 0.3209 0.9776 0.1051; neighbours 3 Fe at 1.99–2.21 Å
F ×2 at 0.4815 0.9622 0.2919; neighbours 3 Fe at 2.00–2.12 Å
F ×2 at 0.7036 0.9317 0.5065; neighbours 3 Fe at 1.99–2.08 Å
F ×2 at 0.3254 0.4419 0.0084; neighbours 3 Fe at 2.01–2.09 Å
F ×2 at 0.5014 0.4731 0.2026; neighbours 3 Fe at 2.05–2.19 Å
F ×2 at 0.6752 0.4666 0.3901; neighbours 3 Fe at 2.05–2.23 Å
F ×2 at 0.0849 0.4303 0.7933; neighbours 3 Fe at 2.01–2.12 Å
Volume 168.5 Å³ per formula unit, formation energy -3211 kJ/mol

* * *

# Relaxed crystal structures (±1.5 kcal/mol per atom)

### EuScO3
Space group Pnma (No. 62), 20 atoms in the conventional cell
Cell: a = 5.741 Å, b = 7.915 Å, c = 5.489 Å
Eu ×4 at 0.5590 0.7500 0.9836; neighbours 8 O at 2.27–2.84 Å
Sc ×4 at 0.0000 0.5000 0.0000; neighbours 6 O at 2.08–2.10 Å
O ×8 at 0.8042 0.5621 0.6933; neighbours 2 Sc at 2.08–2.10 Å, 3 Eu at 2.30–2.84 Å
O ×4 at 0.0499 0.2500 0.8814; neighbours 2 Sc at 2.10 Å, 2 Eu at 2.27–2.36 Å
Volume 62.4 Å³ per formula unit, formation energy -430 kcal/mol

### UB2C
Space group R-3m (No. 166), 36 atoms in the conventional cell
Cell: a = 6.533 Å, c = 10.684 Å
U ×6 at 0.0000 0.0000 0.3114; neighbours 3 C at 2.44 Å, 12 B at 2.68–2.86 Å, 11 U at 3.33–4.88 Å
U ×3 at 0.3333 0.6667 0.6667; neighbours 6 C at 2.59 Å, 12 B at 2.99 Å, 8 U at 3.33–3.78 Å
B ×18 at 0.2714 0.0000 0.5000; neighbours 1 C at 1.49 Å, 2 B at 1.77 Å, 6 U at 2.68–2.99 Å
C ×9 at 0.5000 0.5000 0.5000; neighbours 2 B at 1.49 Å, 4 U at 2.44–2.59 Å
Volume 43.9 Å³ per formula unit, formation energy -46 kcal/mol
Same arrangement of atoms: ThB2C, CeB2C

### Ca2Si3O11
Space group P1 (No. 1), 32 atoms in the conventional cell
Cell: a = 6.598 Å, b = 6.671 Å, c = 12.042 Å, α = 83.94 °, β = 74.21 °, γ = 66.96 °
Ca ×1 at 0.9529 0.5542 0.4212; neighbours 7 O at 2.35–2.63 Å
Ca ×1 at 0.3744 0.5546 0.5791; neighbours 7 O at 2.35–2.63 Å
Ca ×1 at 0.8731 0.0622 0.5760; neighbours 6 O at 2.33–2.47 Å
Ca ×1 at 0.4486 0.0620 0.4244; neighbours 6 O at 2.33–2.47 Å
Si ×1 at 0.4689 0.5983 0.3179; neighbours 4 O at 1.61–1.63 Å
Si ×1 at 0.7877 0.5989 0.6823; neighbours 4 O at 1.61–1.63 Å
Si ×1 at 0.8156 0.2814 0.1244; neighbours 4 O at 1.59–1.68 Å
Si ×1 at 0.9413 0.2820 0.8754; neighbours 4 O at 1.59–1.68 Å
Si ×1 at 0.0401 0.0176 0.3170; neighbours 4 O at 1.61 Å
Si ×1 at 0.3581 0.0183 0.6832; neighbours 4 O at 1.61 Å
O ×1 at 0.6514 0.4970 0.1969; neighbours 2 Si at 1.59–1.63 Å
O ×1 at 0.8498 0.4979 0.8032; neighbours 2 Si at 1.59–1.63 Å
O ×1 at 0.2728 0.8056 0.2769; neighbours 2 Si at 1.62 Å
O ×1 at 0.5509 0.8065 0.7233; neighbours 2 Si at 1.62 Å
O ×1 at 0.3575 0.4342 0.3914; neighbours 1 Si at 1.61 Å, 3 Ca at 2.33–2.52 Å
O ×1 at 0.7494 0.4347 0.6087; neighbours 1 Si at 1.61 Å, 3 Ca at 2.33–2.52 Å
O ×1 at 0.5795 0.6778 0.3995; neighbours 1 Si at 1.61 Å, 3 Ca at 2.35–2.47 Å
O ×1 at 0.9796 0.6781 0.6007; neighbours 1 Si at 1.61 Å, 3 Ca at 2.35–2.47 Å
O ×1 at 0.9459 0.3419 0.0003; neighbours 2 Si at 1.61 Å
O ×1 at 0.6743 0.1363 0.0993; neighbours 1 O at 1.45 Å, 1 Si at 1.68 Å
O ×1 at 0.7758 0.1365 0.8989; neighbours 1 O at 1.45 Å, 1 Si at 1.68 Å
O ×1 at 0.0781 0.5517 0.1946; neighbours 1 Ca at 2.63 Å
O ×1 at 0.2728 0.5514 0.8057; neighbours 1 Ca at 2.63 Å
O ×1 at 0.9867 0.1248 0.1957; neighbours 2 Si at 1.59–1.62 Å
O ×1 at 0.1844 0.1261 0.8045; neighbours 2 Si at 1.59–1.62 Å
O ×1 at 0.0797 0.1765 0.3934; neighbours 1 Si at 1.61 Å, 3 Ca at 2.35–2.47 Å
O ×1 at 0.4736 0.1769 0.6068; neighbours 1 Si at 1.61 Å, 3 Ca at 2.35–2.47 Å
O ×1 at 0.8426 0.9427 0.3958; neighbours 1 Si at 1.61 Å, 3 Ca at 2.34–2.47 Å
O ×1 at 0.2387 0.9431 0.6045; neighbours 1 Si at 1.61 Å, 3 Ca at 2.34–2.47 Å
O ×1 at 0.4722 0.8622 0.0004; neighbours 1 O at 1.21 Å
O ×1 at 0.3573 0.7594 0.9998; neighbours 1 O at 1.21 Å
O ×1 at 0.5917 0.2359 0.9989; neighbours 2 O at 1.45 Å
Volume 234.7 Å³ per formula unit, formation energy -919 kcal/mol

### PdC
Space group F-43m (No. 216), 8 atoms in the conventional cell
Cell: a = 4.667 Å
Pd ×4 at 0.0000 0.0000 0.0000; neighbours 4 C at 2.02 Å, 12 Pd at 3.30 Å
C ×4 at 0.7500 0.7500 0.2500; neighbours 4 Pd at 2.02 Å
Volume 25.4 Å³ per formula unit, formation energy 63 kcal/mol
Same arrangement of atoms: IrC, ZrC, MoP, AgC